La2CrO6 polymorphs (computed, ±7 meV/atom)

a) P1, 114.1 Å³ per formula unit, energy above the lowest 260 meV/atom; a = 5.214 Å, b = 5.319 Å, c = 5.386 Å, α = 62.7 °, β = 64.1 °, γ = 64.2 °
   La: 12 O at 2.31–3.26 Å
   Cr: 6 O at 1.75–2.05 Å
   O: 1 Cr at 1.75–2.05 Å, 4 La at 2.31–3.26 Å
b) C2/c, 126.6 Å³ per formula unit, energy above the lowest 0 meV/atom; a = 14.381 Å, b = 4.384 Å, c = 8.408 Å, β = 107.3 °
   La: 9 O at 2.37–3.27 Å
   Cr: 4 O at 1.64–1.65 Å
   O: 2 to 4 La at 2.37–3.27 Å, 0 to 1 Cr at 1.64–1.65 Å

* * *

BaLa2Cr2TiO9 polymorphs (±2 kcal/mol)

1) Cmmm, 177.6 Å³ per formula unit, energy above the lowest 3.8 kcal/mol; a = 5.530 Å, b = 49.445 Å, c = 3.897 Å
   Ba: 12 O at 2.77–2.89 Å
   La: 12 O at 2.59–2.77 Å
   Ti: 6 O at 1.93–1.99 Å
   Cr: 6 O at 1.93–1.97 Å
   O: 0 to 2 Cr at 1.93–1.97 Å, 0 to 4 La at 2.59–2.77 Å, 0 to 4 Ba at 2.77–2.89 Å, 0 to 2 Ti at 1.93–1.99 Å

2) Cmmm, 177.8 Å³ per formula unit, energy above the lowest 0.0 kcal/mol; a = 5.541 Å, b = 16.463 Å, c = 3.898 Å
   Ba: 12 O at 2.77–2.86 Å
   La: 12 O at 2.56–2.81 Å
   Ti: 6 O at 1.94 Å
   Cr: 6 O at 1.95–1.97 Å
   O: 0 to 2 Ti at 1.94 Å, 0 to 2 Ba at 2.77–2.86 Å, 2 to 4 La at 2.56–2.81 Å, 0 to 2 Cr at 1.95–1.97 Å

* * *

Mg14LaCr polymorphs

1) P-6m2, 377.4 Å³ per formula unit, relative energy 1.4 kcal/mol
   La: 12 Mg at 3.26–3.29 Å
   Mg: 10 to 12 Mg at 3.09–3.42 Å, 0 to 2 La at 3.26–3.29 Å, 0 to 2 Cr at 3.07–3.25 Å
   Cr: 12 Mg at 3.07–3.25 Å
2) Amm2, 376.3 Å³ per formula unit, relative energy 0.0 kcal/mol
   La: 2 Cr at 3.17 Å, 14 Mg at 3.24–4.29 Å
   Mg: 8 to 12 Mg at 3.07–3.37 Å, 0 to 1 Cr at 3.04–3.19 Å, 0 to 2 La at 3.24–4.29 Å
   Cr: 8 Mg at 3.04–3.19 Å, 2 La at 3.17 Å

* * *

Isostructural MgLaCrXO6, X = Ti, V, Mn, Fe, Co and Ni, Pc (No. 7) (±0.7 kcal/mol per atom)

{"compound": "MgLaCrTiO6", "a (Å)": "5.294", "b (Å)": "5.436", "c (Å)": "9.223", "β (°)": "125.0", "formation energy (kcal/mol)": "-723"}
{"compound": "MgLaCrVO6", "a (Å)": "5.249", "b (Å)": "5.375", "c (Å)": "9.222", "β (°)": "124.4", "formation energy (kcal/mol)": "-665"}
{"compound": "MgLaCrMnO6", "a (Å)": "5.243", "b (Å)": "5.368", "c (Å)": "9.105", "β (°)": "124.9", "formation energy (kcal/mol)": "-623"}
{"compound": "MgLaCrFeO6", "a (Å)": "5.276", "b (Å)": "5.431", "c (Å)": "9.162", "β (°)": "125.2", "formation energy (kcal/mol)": "-591"}
{"compound": "MgLaCrCoO6", "a (Å)": "5.185", "b (Å)": "5.264", "c (Å)": "9.116", "β (°)": "124.6", "formation energy (kcal/mol)": "-560"}
{"compound": "MgLaCrNiO6", "a (Å)": "5.245", "b (Å)": "5.359", "c (Å)": "9.165", "β (°)": "124.6", "formation energy (kcal/mol)": "-548"}

* * *

Relaxed crystal structures (±0.07 eV per atom)

### ZnCuLaCrO6
Space group Pc (No. 7), 20 atoms in the conventional cell
Cell: a = 5.418 Å, b = 5.356 Å, c = 9.232 Å, β = 125.59 °
La ×2 at 0.2583 0.2967 0.2515
Zn ×2 at 0.7258 0.7780 0.2297
Cr ×2 at 0.0102 0.2280 0.4942
Cu ×2 at 0.5132 0.2464 0.0018
O ×2 at 0.6870 0.8282 0.7537
O ×2 at 0.8706 0.9892 0.0618
O ×2 at 0.2463 0.0411 0.4590
O ×2 at 0.7380 0.5555 0.0576
O ×2 at 0.0749 0.5314 0.4419
O ×2 at 0.3757 0.2727 0.7490
Volume 108.9 Å³ per formula unit, formation energy -20.18 eV per formula unit

### Cr4UH18O24
Space group C2/c (No. 15), 188 atoms in the conventional cell
Cell: a = 13.780 Å, b = 11.182 Å, c = 13.457 Å, β = 105.19 °
U ×4 at 0.5000 0.1374 0.2500
Cr ×8 at 0.3871 0.8625 0.1151
Cr ×8 at 0.8914 0.9134 0.0886
H ×8 at 0.6654 0.7233 0.2469
H ×8 at 0.1675 0.1319 0.1497
H ×8 at 0.1716 0.0711 0.2632
H ×8 at 0.6519 0.2603 0.0530
H ×8 at 0.5787 0.3205 0.1163
H ×8 at 0.2039 0.8476 0.1459
H ×8 at 0.4161 0.9279 0.3913
H ×8 at 0.2583 0.9323 0.3625
H ×8 at 0.3862 0.9260 0.4929
O ×8 at 0.3757 0.1398 0.2680
O ×8 at 0.4517 0.9967 0.1282
O ×8 at 0.3162 0.8524 0.9977
O ×8 at 0.4663 0.7572 0.1332
O ×8 at 0.3165 0.8454 0.1992
O ×8 at 0.4647 0.2918 0.1319
O ×8 at 0.9653 0.0210 0.0888
O ×8 at 0.8146 0.9536 0.1707
O ×8 at 0.8215 0.8912 0.9746
O ×8 at 0.1487 0.1407 0.2148
O ×8 at 0.6386 0.3350 0.0899
O ×8 at 0.3667 0.8950 0.4232
Volume 500.3 Å³ per formula unit, formation energy -65.64 eV per formula unit

### EuAl2Si2
Space group P-3m1 (No. 164), 5 atoms in the conventional cell
Cell: a = 4.163 Å, c = 7.175 Å
Eu ×1 at 0.0000 0.0000 0.0000
Al ×2 at 0.6667 0.3333 0.3705
Si ×2 at 0.6667 0.3333 0.7306
Volume 107.7 Å³ per formula unit, formation energy -1.88 eV per formula unit
Same arrangement of atoms: EuZn2As2

### Sn3BF9
Space group P2_1/c (No. 14), 52 atoms in the conventional cell
Cell: a = 10.183 Å, b = 7.617 Å, c = 10.720 Å, β = 96.89 °
Sn ×4 at 0.3190 0.5977 0.9357
Sn ×4 at 0.2005 0.3627 0.5541
Sn ×4 at 0.0613 0.8385 0.6856
B ×4 at 0.4045 0.0744 0.7975
F ×4 at 0.4613 0.5452 0.6854
F ×4 at 0.3723 0.2261 0.8604
F ×4 at 0.0365 0.3835 0.4066
F ×4 at 0.0687 0.2402 0.1706
F ×4 at 0.1773 0.8745 0.2756
F ×4 at 0.1763 0.1016 0.4689
F ×4 at 0.1946 0.7489 0.0278
F ×4 at 0.3359 0.5682 0.3430
F ×4 at 0.3602 0.4064 0.1686
Volume 206.4 Å³ per formula unit, formation energy -34.07 eV per formula unit

### NaZnMoHO5
Space group Pnma (No. 62), 36 atoms in the conventional cell
Cell: a = 7.827 Å, b = 6.125 Å, c = 9.204 Å
Na ×4 at 0.3633 0.7500 0.8123
Zn ×4 at 0.5000 0.5000 0.5000
Mo ×4 at 0.1253 0.2500 0.6709
H ×4 at 0.7536 0.7500 0.9750
O ×8 at 0.1152 0.0134 0.7801
O ×4 at 0.4546 0.2500 0.9510
O ×4 at 0.8678 0.7500 0.9337
O ×4 at 0.3156 0.2500 0.5621
Volume 110.3 Å³ per formula unit, formation energy -17.10 eV per formula unit

### LiNbP4O12
Space group C2/c (No. 15), 72 atoms in the conventional cell
Cell: a = 11.791 Å, b = 8.384 Å, c = 10.197 Å, β = 119.03 °
Li ×4 at 0.0000 0.9804 0.2500
Nb ×4 at 0.7500 0.7500 0.0000
P ×8 at 0.1892 0.4959 0.6977
P ×8 at 0.9839 0.7354 0.5210
O ×8 at 0.2218 0.4336 0.8478
O ×8 at 0.0502 0.7574 0.4273
O ×8 at 0.0622 0.5992 0.6435
O ×8 at 0.9609 0.8724 0.5921
O ×8 at 0.7926 0.9122 0.1865
O ×8 at 0.8508 0.6449 0.4204
Volume 220.3 Å³ per formula unit, formation energy -44.00 eV per formula unit

* * *

Relaxed crystal structures (±0.7 kcal/mol per atom)

### Sr5CuLa5Mn9O30
Space group P1 (No. 1), 50 atoms in the conventional cell
Cell: a = 5.384 Å, b = 5.441 Å, c = 22.288 Å, α = 89.24 °, β = 83.09 °, γ = 60.61 °
Sr ×1 at 0.1051 0.4444 0.3481
Sr ×1 at 0.3102 0.8372 0.5498
Sr ×1 at 0.6929 0.6584 0.9533
Sr ×1 at 0.2935 0.3575 0.0505
Sr ×1 at 0.4991 0.7490 0.2505
La ×1 at 0.8945 0.0537 0.1506
La ×1 at 0.4992 0.2534 0.7483
La ×1 at 0.7097 0.1401 0.4480
La ×1 at 0.9021 0.5446 0.6485
La ×1 at 0.0913 0.9615 0.8519
Mn ×1 at 0.9937 0.0086 0.0011
Mn ×1 at 0.1981 0.4013 0.2007
Mn ×1 at 0.4053 0.7920 0.3990
Mn ×1 at 0.6068 0.1887 0.5992
Mn ×1 at 0.7951 0.6101 0.8005
Mn ×1 at 0.5959 0.7050 0.1000
Mn ×1 at 0.8024 0.0962 0.2998
Mn ×1 at 0.0098 0.4876 0.4993
Mn ×1 at 0.3894 0.3122 0.9016
Cu ×1 at 0.2022 0.8984 0.6992
O ×1 at 0.8032 0.3621 0.0507
O ×1 at 0.0104 0.7554 0.2469
O ×1 at 0.2174 0.1505 0.4488
O ×1 at 0.4390 0.5197 0.6461
O ×1 at 0.6027 0.9761 0.8455
O ×1 at 0.9127 0.5797 0.1464
O ×1 at 0.1149 0.9639 0.3473
O ×1 at 0.3428 0.3524 0.5412
O ×1 at 0.5365 0.7789 0.7433
O ×1 at 0.7169 0.1728 0.9423
O ×1 at 0.7595 0.8866 0.0491
O ×1 at 0.1575 0.6789 0.4475
O ×1 at 0.9629 0.2737 0.2455
O ×1 at 0.3523 0.0936 0.6447
O ×1 at 0.5359 0.5001 0.8440
O ×1 at 0.3783 0.0514 0.1517
O ×1 at 0.5957 0.4346 0.3537
O ×1 at 0.8039 0.8231 0.5527
O ×1 at 0.9679 0.2733 0.7554
O ×1 at 0.1878 0.6519 0.9489
O ×1 at 0.4398 0.5182 0.1531
O ×1 at 0.6398 0.9211 0.3551
O ×1 at 0.8584 0.3041 0.5540
O ×1 at 0.0501 0.7146 0.7579
O ×1 at 0.2341 0.1253 0.9507
O ×1 at 0.2726 0.8424 0.0565
O ×1 at 0.4878 0.2286 0.2526
O ×1 at 0.6898 0.6158 0.4557
O ×1 at 0.8674 0.0168 0.6562
O ×1 at 0.0656 0.4343 0.8565
Volume 564.0 Å³ per formula unit, formation energy -3152 kcal/mol

### Sr4CuLa4Mn7O24
Space group P-1 (No. 2), 40 atoms in the conventional cell
Cell: a = 5.381 Å, b = 5.446 Å, c = 17.867 Å, α = 82.08 °, β = 89.92 °, γ = 60.67 °
Sr ×2 at 0.6846 0.1272 0.5612
Sr ×2 at 0.4280 0.6349 0.8133
La ×2 at 0.9457 0.6187 0.3138
La ×2 at 0.1892 0.1226 0.0619
Mn ×2 at 0.8812 0.7412 0.1252
Mn ×2 at 0.6289 0.2456 0.3757
Mn ×2 at 0.2583 0.9910 0.2500
Mn ×1 at 0.0000 0.5000 0.5000
Cu ×1 at 0.5000 0.5000 0.0000
O ×2 at 0.0655 0.3509 0.1840
O ×2 at 0.8052 0.8708 0.4319
O ×2 at 0.5449 0.3706 0.6860
O ×2 at 0.2717 0.9058 0.9326
O ×2 at 0.9272 0.0967 0.3049
O ×2 at 0.6723 0.6095 0.5595
O ×2 at 0.3988 0.1233 0.8020
O ×2 at 0.1577 0.5966 0.0550
O ×2 at 0.1220 0.8308 0.1833
O ×2 at 0.8522 0.3517 0.4306
O ×2 at 0.6080 0.8418 0.6851
O ×2 at 0.3599 0.3317 0.9318
Volume 450.8 Å³ per formula unit, formation energy -2506 kcal/mol

### SrCu2La4Mn3O18
Space group P2_1 (No. 4), 56 atoms in the conventional cell
Cell: a = 8.604 Å, b = 5.369 Å, c = 17.136 Å, β = 94.15 °
Sr ×2 at 0.6907 0.1542 0.2585
La ×2 at 0.6793 0.7303 0.6333
La ×2 at 0.3425 0.1289 0.8808
La ×2 at 0.6676 0.6637 0.3904
La ×2 at 0.3321 0.0845 0.1232
Mn ×2 at 0.9965 0.3635 0.4996
Mn ×2 at 0.9959 0.8021 0.0020
Mn ×2 at 0.9421 0.0373 0.8265
Cu ×2 at 0.6317 0.1875 0.4989
Cu ×2 at 0.3623 0.6280 0.9907
O ×2 at 0.4318 0.2825 0.4949
O ×2 at 0.5603 0.7369 0.9917
O ×2 at 0.6292 0.1887 0.6069
O ×2 at 0.3666 0.6155 0.8815
O ×2 at 0.6122 0.2097 0.3888
O ×2 at 0.3804 0.6520 0.0987
O ×2 at 0.8659 0.6159 0.5305
O ×2 at 0.1429 0.5593 0.9820
O ×2 at 0.8473 0.1125 0.4902
O ×2 at 0.1452 0.0448 0.9869
O ×2 at 0.7954 0.0444 0.7638
O ×2 at 0.1062 0.9638 0.7916
O ×2 at 0.0530 0.9809 0.6070
O ×2 at 0.9568 0.3004 0.8829
O ×2 at 0.9548 0.7530 0.3934
O ×2 at 0.0824 0.3062 0.1065
O ×2 at 0.3395 0.1997 0.7465
O ×2 at 0.5913 0.6541 0.7518
Volume 394.7 Å³ per formula unit, formation energy -1368 kcal/mol

### SrCuLa3MnO8
Space group Amm2 (No. 38), 28 atoms in the conventional cell
Cell: a = 5.342 Å, b = 5.338 Å, c = 13.074 Å
Sr ×2 at 0.5000 0.5000 0.6427
La ×2 at 0.0000 0.0000 0.6396
La ×2 at 0.0000 0.5000 0.8584
La ×2 at 0.5000 0.0000 0.8603
Mn ×2 at 0.5000 0.0000 0.5008
Cu ×2 at 0.0000 0.5000 0.5054
O ×2 at 0.0000 0.0000 0.8165
O ×2 at 0.5000 0.5000 0.8306
O ×2 at 0.5000 0.0000 0.6772
O ×2 at 0.0000 0.5000 0.6816
O ×8 at 0.7499 0.2541 0.9968
Volume 186.4 Å³ per formula unit, formation energy -959 kcal/mol

### Cu3La4MoO12
Space group P-1 (No. 2), 40 atoms in the conventional cell
Cell: a = 7.699 Å, b = 7.874 Å, c = 8.231 Å, α = 93.09 °, β = 90.97 °, γ = 90.20 °
La ×2 at 0.2584 0.2873 0.2082
La ×2 at 0.2372 0.7973 0.7499
La ×2 at 0.2553 0.2829 0.7356
La ×2 at 0.2500 0.7716 0.1999
Cu ×1 at 0.5000 0.5000 0.0000
Cu ×1 at 0.0000 0.5000 0.0000
Cu ×1 at 0.5000 0.0000 0.0000
Cu ×1 at 0.0000 0.0000 0.0000
Cu ×1 at 0.5000 0.5000 0.5000
Cu ×1 at 0.0000 0.0000 0.5000
Mo ×1 at 0.0000 0.5000 0.5000
Mo ×1 at 0.5000 0.0000 0.5000
O ×2 at 0.2663 0.9190 0.4712
O ×2 at 0.4493 0.5512 0.2761
O ×2 at 0.9521 0.4416 0.7174
O ×2 at 0.2506 0.0250 0.0354
O ×2 at 0.4297 0.2225 0.4533
O ×2 at 0.9478 0.7287 0.5610
O ×2 at 0.5353 0.2485 0.0433
O ×2 at 0.0302 0.7457 0.9551
O ×2 at 0.2372 0.5368 0.5701
O ×2 at 0.2488 0.4661 0.9764
O ×2 at 0.5419 0.9516 0.2733
O ×2 at 0.0500 0.0522 0.7256
Volume 249.1 Å³ per formula unit, formation energy -1187 kcal/mol

### NaCu6LaTi8O24
Space group Pm-3 (No. 200), 40 atoms in the conventional cell
Cell: a = 7.381 Å
Na ×1 at 0.0000 0.0000 0.0000
La ×1 at 0.5000 0.5000 0.5000
Ti ×8 at 0.2453 0.7547 0.7547
Cu ×3 at 0.5000 0.0000 0.5000
Cu ×3 at 0.0000 0.5000 0.0000
O ×12 at 0.5000 0.8021 0.6803
O ×12 at 0.0000 0.3060 0.1802
Volume 402.2 Å³ per formula unit, formation energy -2371 kcal/mol